# PbI2O6 polymorphs (calculated, from a machine-learned potential, ±6 kJ/mol)

A) Pbcn, 139.3 Å³ per formula unit, energy above the lowest 0.0 kJ/mol; a = 16.626 Å, b = 5.558 Å, c = 6.029 Å
   Pb: 8 O at 2.40–2.90 Å
   I: 3 O at 1.81–1.83 Å
   O: 1 I at 1.81–1.83 Å, 0 to 2 Pb at 2.40–2.90 Å
B) P-1, 142.4 Å³ per formula unit, energy above the lowest 7.5 kJ/mol; a = 6.884 Å, b = 7.053 Å, c = 13.137 Å, α = 87.8 °, β = 88.3 °, γ = 63.4 °
   Pb: 8 O at 2.41–2.99 Å
   I: 3 O at 1.80–1.82 Å
   O: 1 I at 1.80–1.82 Å, 1 to 2 Pb at 2.41–2.99 Å


# Lowest-energy products of mixtures of solids, 0 K

PbI2 + SbI3: no products of lower energy found
MgSe + Ti: no products of lower energy found
AuF3 + PbF4: no products of lower energy found
SiBr4 + RhBr3: no products of lower energy found


# Crystal structure (±3 kJ/mol per atom)

### CsPbI3
Space group Pm-3m (No. 221), 5 atoms in the conventional cell
Cell: a = 6.211 Å
Cs ×1 at 0.5000 0.5000 0.5000; neighbours 12 I at 4.39 Å
Pb ×1 at 0.0000 0.0000 0.0000; neighbours 6 I at 3.11 Å
I ×3 at 0.0000 0.0000 0.5000; neighbours 2 Pb at 3.11 Å, 4 Cs at 4.39 Å
Volume 239.6 Å³ per formula unit, formation energy -511 kJ/mol